CaNi4O8 polymorphs (calculated, from a machine-learned potential, ±8 kJ/mol)

a) C2/m, 121.7 Å³ per formula unit, relative energy 101.5 kJ/mol; a = 12.538 Å, b = 2.931 Å, c = 8.824 Å, β = 131.4 °
   Ca (0.000, 0.500, 0.000): 10 O at 2.58–2.65 Å
   Ni (0.856, 0.500, 0.530): 6 O at 1.81–1.95 Å
   Ni (0.834, 0.000, 0.179): 6 O at 1.81–1.97 Å
   O (0.139, 0.000, 0.593): 3 Ni at 1.81–1.85 Å
   O (0.045, 0.500, 0.747): 3 Ni at 1.81–1.88 Å, 1 Ca at 2.65 Å
   O (0.845, 0.000, 0.666): 3 Ni at 1.90–1.95 Å, 2 Ca at 2.65 Å
   O (0.695, 0.500, 0.060): 3 Ni at 1.89–1.97 Å, 2 Ca at 2.58 Å
b) R-3m, 154.0 Å³ per formula unit, relative energy 0.0 kJ/mol; a = 5.664 Å, c = 16.624 Å
   Ca (0.667, 0.333, 0.833): 6 O at 2.35 Å
   Ni (0.000, 0.000, 0.000): 6 O at 2.00 Å
   Ni (0.833, 0.167, 0.667): 6 O at 1.87–1.89 Å
   O (0.333, 0.667, 0.942): 3 Ni at 1.89 Å
   O (0.823, 0.177, 0.940): 3 Ni at 1.87–2.00 Å, 1 Ca at 2.35 Å